Relaxed crystal structure (computed, ±3 kJ/mol per atom)

Ca2MnAl2BSi4O16
Space group P-1 (No. 2), 52 atoms in the conventional cell
Cell: a = 7.142 Å, b = 8.964 Å, c = 9.168 Å, α = 88.14 °, β = 76.71 °, γ = 82.09 °
Ca ×2 at 0.2468 0.3898 0.6599; neighbours 7 O at 2.28–2.86 Å
Ca ×2 at 0.8134 0.0759 0.8980; neighbours 8 O at 2.25–3.07 Å
Mn ×2 at 0.2287 0.1143 0.4120; neighbours 6 O at 2.03–2.65 Å
Al ×2 at 0.9480 0.2581 0.2015; neighbours 6 O at 1.83–2.00 Å
Al ×2 at 0.6460 0.4250 0.0652; neighbours 6 O at 1.87–1.92 Å
Si ×2 at 0.7822 0.2360 0.5510; neighbours 4 O at 1.59–1.65 Å
Si ×2 at 0.7821 0.5237 0.7234; neighbours 4 O at 1.59–1.65 Å
Si ×2 at 0.2995 0.0073 0.7488; neighbours 4 O at 1.60–1.64 Å
Si ×2 at 0.3593 0.2323 0.9832; neighbours 4 O at 1.61–1.66 Å
B ×2 at 0.5363 0.2885 0.3664; neighbours 4 O at 1.43–1.52 Å
O ×2 at 0.9380 0.1882 0.3967; neighbours 1 Si at 1.61 Å, 1 Al at 1.87 Å, 1 Mn at 2.13 Å
O ×2 at 0.7604 0.0978 0.6632; neighbours 1 Si at 1.59 Å, 1 Mn at 2.03 Å, 1 Ca at 2.27 Å
O ×2 at 0.5746 0.3126 0.5151; neighbours 1 B at 1.48 Å, 1 Si at 1.65 Å, 1 Ca at 2.43 Å
O ×2 at 0.8630 0.3700 0.6258; neighbours 2 Si at 1.63 Å, 1 Ca at 2.86 Å
O ×2 at 0.9804 0.5641 0.7530; neighbours 1 Si at 1.59 Å, 1 Al at 1.83 Å, 1 Ca at 2.30 Å
O ×2 at 0.6756 0.6455 0.6185; neighbours 1 B at 1.52 Å, 1 Si at 1.65 Å, 1 Mn at 2.34 Å, 1 Ca at 2.50 Å
O ×2 at 0.6207 0.4973 0.8726; neighbours 1 Si at 1.61 Å, 2 Al at 1.90 Å
O ×2 at 0.4625 0.8749 0.6581; neighbours 1 B at 1.49 Å, 1 Si at 1.64 Å, 1 Mn at 2.17 Å
O ×2 at 0.1220 0.9271 0.8503; neighbours 1 Si at 1.63 Å, 1 Al at 1.90 Å, 2 Ca at 2.37–2.45 Å
O ×2 at 0.2274 0.1343 0.6395; neighbours 1 Si at 1.60 Å, 1 Mn at 2.10 Å, 1 Ca at 2.33 Å
O ×2 at 0.3903 0.0844 0.8725; neighbours 2 Si at 1.64 Å, 2 Ca at 2.75–3.07 Å
O ×2 at 0.5677 0.2445 0.0173; neighbours 1 Si at 1.61 Å, 1 Al at 1.88 Å, 1 Ca at 2.25 Å
O ×2 at 0.2846 0.3842 0.9007; neighbours 1 Si at 1.62 Å, 1 Al at 1.90 Å, 1 Ca at 2.28 Å
O ×2 at 0.2079 0.1822 0.1327; neighbours 1 Si at 1.63 Å, 1 Al at 1.86 Å, 1 Ca at 2.37 Å, 1 Mn at 2.65 Å
O ×2 at 0.6736 0.3577 0.2551; neighbours 1 B at 1.43 Å, 2 Al at 1.87–2.00 Å, 1 Ca at 2.59 Å
O ×2 at 0.9013 0.3158 0.0053; neighbours 2 Al at 1.92–1.95 Å, 1 Ca at 2.60 Å
Volume 282.9 Å³ per formula unit, formation energy -7835 kJ/mol

* * *

Relaxed crystal structures (±0.03 eV per atom)

Ca2MnAl2BSi4O15
Space group P-1 (No. 2), 50 atoms in the conventional cell
Cell: a = 7.230 Å, b = 8.674 Å, c = 9.112 Å, α = 87.58 °, β = 76.48 °, γ = 81.24 °
Ca ×2 at 0.2469 0.3874 0.6721; neighbours 7 O at 2.21–3.03 Å
Ca ×2 at 0.8436 0.1123 0.8996; neighbours 6 O at 2.21–2.80 Å
Mn ×2 at 0.2325 0.1168 0.3961; neighbours 5 O at 2.04–2.49 Å
Al ×2 at 0.9515 0.2609 0.1830; neighbours 6 O at 1.78–2.08 Å
Al ×2 at 0.6574 0.4193 0.0620; neighbours 6 O at 1.80–1.95 Å
Si ×2 at 0.7835 0.2128 0.5493; neighbours 3 O at 1.60–1.63 Å
Si ×2 at 0.7769 0.5096 0.7246; neighbours 4 O at 1.58–1.68 Å
Si ×2 at 0.3070 0.0083 0.7424; neighbours 4 O at 1.61–1.64 Å
Si ×2 at 0.3646 0.2242 0.9843; neighbours 4 O at 1.60–1.66 Å
B ×2 at 0.5336 0.2944 0.3723; neighbours 4 O at 1.41–1.53 Å
O ×2 at 0.9465 0.1705 0.3983; neighbours 1 Si at 1.60 Å, 1 Mn at 2.04 Å, 1 Al at 2.08 Å
O ×2 at 0.5773 0.2994 0.5245; neighbours 1 B at 1.50 Å, 1 Si at 1.62 Å, 1 Ca at 2.47 Å
O ×2 at 0.8484 0.3269 0.6602; neighbours 2 Si at 1.63–1.68 Å, 2 Ca at 2.80–3.03 Å
O ×2 at 0.9728 0.5675 0.7339; neighbours 1 Si at 1.59 Å, 1 Al at 1.90 Å, 1 Ca at 2.30 Å
O ×2 at 0.6738 0.6252 0.6067; neighbours 1 B at 1.53 Å, 1 Si at 1.66 Å, 1 Mn at 2.43 Å, 1 Ca at 2.47 Å
O ×2 at 0.6150 0.4976 0.8737; neighbours 1 Si at 1.58 Å, 2 Al at 1.89–1.95 Å
O ×2 at 0.4760 0.8708 0.6581; neighbours 1 B at 1.49 Å, 1 Si at 1.64 Å, 1 Mn at 2.07 Å
O ×2 at 0.1268 0.9381 0.8465; neighbours 1 Si at 1.61 Å, 1 Al at 1.94 Å, 2 Ca at 2.32–2.39 Å
O ×2 at 0.2322 0.1295 0.6230; neighbours 1 Si at 1.61 Å, 1 Mn at 2.08 Å, 1 Ca at 2.32 Å
O ×2 at 0.4130 0.0925 0.8490; neighbours 2 Si at 1.63–1.66 Å
O ×2 at 0.5641 0.2330 0.0278; neighbours 1 Si at 1.60 Å, 1 Al at 1.91 Å, 1 Ca at 2.21 Å
O ×2 at 0.2917 0.3822 0.9042; neighbours 1 Si at 1.60 Å, 1 Al at 1.87 Å, 1 Ca at 2.21 Å
O ×2 at 0.2089 0.1624 0.1294; neighbours 1 Si at 1.65 Å, 1 Al at 1.89 Å, 1 Mn at 2.49 Å, 1 Ca at 2.50 Å
O ×2 at 0.6738 0.3621 0.2650; neighbours 1 B at 1.41 Å, 2 Al at 1.92–2.04 Å, 1 Ca at 2.45 Å
O ×2 at 0.9008 0.3224 0.0060; neighbours 2 Al at 1.78–1.80 Å, 1 Ca at 2.24 Å
Volume 274.5 Å³ per formula unit, formation energy -76.52 eV per formula unit

CaAlB3O7
Space group Cmme (No. 67), 48 atoms in the conventional cell
Cell: a = 7.921 Å, b = 11.680 Å, c = 4.354 Å
Ca ×4 at 0.7500 0.7500 0.5000; neighbours 10 O at 2.44–2.60 Å
Al ×4 at 0.5000 0.0000 0.5000; neighbours 6 O at 1.82–1.94 Å
B ×8 at 0.5000 0.6366 0.9574; neighbours 4 O at 1.39–1.54 Å
B ×4 at 0.2500 0.0000 0.0000; neighbours 4 O at 1.47 Å
O ×8 at 0.5000 0.3685 0.7233; neighbours 1 B at 1.39 Å, 1 Al at 1.82 Å, 2 Ca at 2.60 Å
O ×16 at 0.3534 0.0731 0.2004; neighbours 2 B at 1.47–1.54 Å, 1 Al at 1.94 Å, 1 Ca at 2.58 Å
O ×4 at 0.5000 0.7500 0.8281; neighbours 2 B at 1.44 Å, 2 Ca at 2.44 Å
Volume 100.7 Å³ per formula unit, formation energy -37.30 eV per formula unit

CaAl2B2O7
Space group R-3c (No. 167), 72 atoms in the conventional cell
Cell: a = 4.805 Å, c = 46.611 Å
Ca ×6 at 0.0000 0.0000 0.5000; neighbours 6 O at 2.37 Å
Al ×12 at 0.6667 0.3333 0.5474; neighbours 4 O at 1.67–1.78 Å
B ×12 at 0.3333 0.6667 0.5325; neighbours 3 O at 1.37 Å
O ×36 at 0.2640 0.9619 0.3648; neighbours 1 B at 1.37 Å, 1 Al at 1.78 Å, 1 Ca at 2.37 Å
O ×6 at 0.6667 0.3333 0.5833; neighbours 2 Al at 1.67 Å
Volume 155.3 Å³ per formula unit, formation energy -38.56 eV per formula unit